# Solid-state reactions, energies at 0 K (computed, machine-learned potential)

Cd3N2 + Al2Te3 -> 3 CdTe + 2 AlN   -213 ± 8 kcal/mol
3 ZnO + 2 YI3 -> 3 ZnI2 + Y2O3   -61 ± 5 kcal/mol
2 LiCl + BeF2 -> 2 LiF + BeCl2   27 ± 1.2 kcal/mol
3 Ag2Se + 2 LuI3 -> 6 AgI + Lu2Se3   -37 ± 12 kcal/mol

---

# Mg2CdN2 polymorphs (±7 meV/atom)

a) P-3m1, 62.3 Å³ per formula unit, energy above the lowest 0 meV/atom; a = 3.508 Å, c = 5.845 Å
   Mg (0.667, 0.333, 0.654): 4 N at 2.08–2.26 Å
   Cd (0.000, 0.000, 0.000): 6 N at 2.56 Å
   N (0.667, 0.333, 0.267): 4 Mg at 2.08–2.26 Å, 3 Cd at 2.56 Å

b) Amm2, 75.5 Å³ per formula unit, energy above the lowest 76 meV/atom; a = 3.452 Å, b = 4.231 Å, c = 10.333 Å
   Mg (0.000, 0.000, 0.822): 3 N at 2.02–2.08 Å
   Mg (0.500, 0.000, 0.513): 4 N at 2.09–2.26 Å
   Cd (0.000, 0.500, 0.603): 4 N at 2.13–2.44 Å
   N (0.500, 0.000, 0.935): 4 Mg at 2.08–2.26 Å, 2 Cd at 2.44 Å
   N (0.000, 0.000, 0.627): 3 Mg at 2.02–2.09 Å, 2 Cd at 2.13 Å

---

# Solid-state reactions, energies at 0 K

Cd3N2 + 2 LuI3 = 3 CdI2 + 2 LuN
Formation energies (kcal/mol): Cd3N2 55; LuI3 -133; CdI2 -49; LuN -92.
ΔE = 3×(-49) + 2×(-92) − 1×(55) − 2×(-133) = -120 ± 10 kcal/mol

CaO + ZnBr2 = CaBr2 + ZnO
Formation energies (kcal/mol): CaO -152; ZnBr2 -77; CaBr2 -161; ZnO -84.
ΔE = 1×(-161) + 1×(-84) − 1×(-152) − 1×(-77) = -16 ± 1.9 kcal/mol

2 Ag2S + ZrBr4 = 4 AgBr + ZrS2
Formation energies (kcal/mol): Ag2S -7.12; ZrBr4 -166.56; AgBr -22.45; ZrS2 -120.55.
ΔE = 4×(-22.45) + 1×(-120.55) − 2×(-7.12) − 1×(-166.56) ≈ -30 ± 6 kcal/mol

CaBr2 + ZnO = CaO + ZnBr2
Formation energies (kcal/mol): CaBr2 -161; ZnO -84; CaO -152; ZnBr2 -77.
ΔE = 1×(-152) + 1×(-77) − 1×(-161) − 1×(-84) = 16 ± 1.9 kcal/mol

MgI2 + CaBr2 = MgBr2 + CaI2
Formation energies (kcal/mol): MgI2 -87.8; CaBr2 -160.6; MgBr2 -122.4; CaI2 -128.4.
ΔE = 1×(-122.4) + 1×(-128.4) − 1×(-87.8) − 1×(-160.6) ≈ -2 ± 1 kcal/mol

BeI2 + ZnBr2 = BeBr2 + ZnI2
Formation energies (kcal/mol): BeI2 -50; ZnBr2 -77; BeBr2 -85; ZnI2 -52.
ΔE = 1×(-85) + 1×(-52) − 1×(-50) − 1×(-77) = -10 ± 1 kcal/mol

3 Li2Te + Gd2S3 = 3 Li2S + Gd2Te3
Formation energies (kcal/mol): Li2Te -83.1; Gd2S3 -276.1; Li2S -106.9; Gd2Te3 -189.0.
ΔE = 3×(-106.9) + 1×(-189.0) − 3×(-83.1) − 1×(-276.1) ≈ 16 ± 10 kcal/mol

2 AlN + Y2Te3 = Al2Te3 + 2 YN
Formation energies (kcal/mol): AlN -75; Y2Te3 -194; Al2Te3 -65; YN -89.
ΔE = 1×(-65) + 2×(-89) − 2×(-75) − 1×(-194) = 101 ± 7 kcal/mol

3 ZnBr2 + 2 ScI3 = 3 ZnI2 + 2 ScBr3
Formation energies (kcal/mol): ZnBr2 -76.6; ScI3 -119.8; ZnI2 -51.9; ScBr3 -169.9.
ΔE = 3×(-51.9) + 2×(-169.9) − 3×(-76.6) − 2×(-119.8) ≈ -26 ± 3 kcal/mol

Ga2O3 + 2 NdN = 2 GaN + Nd2O3
Formation energies (kcal/mol): Ga2O3 -262.6239; NdN -72.8460; GaN -31.5150; Nd2O3 -431.7857.
ΔE = 2×(-31.5150) + 1×(-431.7857) − 1×(-262.6239) − 2×(-72.8460) ≈ -86 ± 7 kcal/mol

---

2 Cd3N2 + 3 ZrBr4 -> 6 CdBr2 + Zr3N4
Formation energies (kJ/mol): Cd3N2 228.5; ZrBr4 -696.9; CdBr2 -305.3; Zr3N4 -1137.0.
ΔE = 6×(-305.3) + 1×(-1137.0) − 2×(228.5) − 3×(-696.9) ≈ -1335 ± 80 kJ/mol

3 ZnS + Al2Te3 -> 3 ZnTe + Al2S3
Formation energies (kJ/mol): ZnS -201.9; Al2Te3 -272.8; ZnTe -117.2; Al2S3 -638.2.
ΔE = 3×(-117.2) + 1×(-638.2) − 3×(-201.9) − 1×(-272.8) ≈ -111 ± 30 kJ/mol

Rb2Te + CdO -> Rb2O + CdTe
Formation energies (kJ/mol): Rb2Te -340; CdO -257; Rb2O -324; CdTe -103.
ΔE = 1×(-324) + 1×(-103) − 1×(-340) − 1×(-257) = 170 ± 14 kJ/mol

---

Cd3N2 + 2 NdBr3 ⟶ 3 CdBr2 + 2 NdN   -0.73 ± 0.4 eV
Rb2O + SrS ⟶ Rb2S + SrO   -1.46 ± 0.11 eV
2 Gd2Te3 + 3 ZrSe2 ⟶ 2 Gd2Se3 + 3 ZrTe2   -0.81 ± 0.6 eV
6 AgCl + La2O3 ⟶ 3 Ag2O + 2 LaCl3   3.12 ± 0.3 eV

---

Cd3N2 + Sc2Se3 → 3 CdSe + 2 ScN   -538 ± 30 kJ/mol
3 CsCl + YBr3 → 3 CsBr + YCl3   -52 ± 7 kJ/mol
2 SrCl2 + HfS2 → 2 SrS + HfCl4   228 ± 20 kJ/mol
3 Cs2Se + Lu2S3 → 3 Cs2S + Lu2Se3   144 ± 40 kJ/mol
Sr3N2 + Sc2Te3 → 3 SrTe + 2 ScN   -1018 ± 30 kJ/mol
Rb2S + SrBr2 → 2 RbBr + SrS   -196 ± 13 kJ/mol
Ga2S3 + 2 NdF3 → 2 GaF3 + Nd2S3   378 ± 30 kJ/mol
2 K2O + ZrSe2 → 2 K2Se + ZrO2   -701 ± 30 kJ/mol